Relaxed crystal structures (computed, from a machine-learned potential, ±0.05 eV per atom)

BaGe7N10
Space group Pc (No. 7), 36 atoms in the conventional cell
Cell: a = 7.224 Å, b = 7.036 Å, c = 10.130 Å, β = 106.12 °
Ba ×2; neighbours 11 N at 2.86–3.68 Å
Ge ×2; neighbours 4 N at 1.77–1.90 Å, 1 Ge at 2.70 Å
Ge ×2; neighbours 4 N at 1.78–1.88 Å, 1 Ge at 2.70 Å
Ge ×2; neighbours 4 N at 1.79–1.86 Å
Ge ×2; neighbours 4 N at 1.80–1.85 Å
Ge ×2; neighbours 4 N at 1.78–1.88 Å
Ge ×2; neighbours 4 N at 1.81–1.83 Å
Ge ×2; neighbours 4 N at 1.82–1.83 Å
N ×2; neighbours 2 Ge at 1.77 Å, 2 Ba at 2.93–3.36 Å
N ×2; neighbours 3 Ge at 1.80–1.87 Å, 1 Ba at 3.29 Å
N ×2; neighbours 3 Ge at 1.81–1.90 Å, 1 Ba at 3.08 Å
N ×2; neighbours 2 Ge at 1.78–1.79 Å, 2 Ba at 2.86–3.35 Å
N ×2; neighbours 3 Ge at 1.81–1.86 Å, 1 Ba at 3.68 Å
N ×2; neighbours 3 Ge at 1.82–1.85 Å, 1 Ba at 3.42 Å
N ×2; neighbours 3 Ge at 1.82–1.88 Å, 1 Ba at 3.37 Å
N ×2; neighbours 3 Ge at 1.83–1.86 Å, 1 Ba at 3.57 Å
N ×2; neighbours 3 Ge at 1.83–1.86 Å, 1 Ba at 3.56 Å
N ×2; neighbours 3 Ge at 1.82 Å
Volume 247.3 Å³ per formula unit, formation energy -5.01 eV per formula unit

Ba6Ge2N7
Space group P-1 (No. 2), 15 atoms in the conventional cell
Cell: a = 7.371 Å, b = 7.400 Å, c = 7.446 Å, α = 64.80 °, β = 64.05 °, γ = 65.15 °
Ba ×2; neighbours 6 N at 2.77–3.20 Å
Ba ×2; neighbours 6 N at 2.56–3.07 Å
Ba ×2; neighbours 6 N at 2.76–3.10 Å
Ge ×2; neighbours 3 N at 1.82 Å
N ×2; neighbours 1 Ge at 1.83 Å, 5 Ba at 2.77–3.07 Å
N ×2; neighbours 1 Ge at 1.82 Å, 5 Ba at 2.79–3.10 Å
N ×2; neighbours 1 Ge at 1.82 Å, 5 Ba at 2.77–3.20 Å
N ×1; neighbours 6 Ba at 2.56–2.78 Å
Volume 316.5 Å³ per formula unit, formation energy -8.00 eV per formula unit

BaGeN2
Space group Pbca (No. 61), 64 atoms in the conventional cell
Cell: a = 5.492 Å, b = 11.027 Å, c = 16.425 Å
Ba ×8; neighbours 8 N at 2.70–3.37 Å
Ba ×8; neighbours 8 N at 2.78–3.31 Å
Ge ×8; neighbours 4 N at 1.87 Å
Ge ×8; neighbours 4 N at 1.86–1.89 Å
N ×8; neighbours 2 Ge at 1.87 Å, 4 Ba at 2.74–3.31 Å
N ×8; neighbours 2 Ge at 1.86 Å, 4 Ba at 2.70–3.23 Å
N ×8; neighbours 2 Ge at 1.88 Å, 4 Ba at 2.71–3.37 Å
N ×8; neighbours 2 Ge at 1.87 Å, 4 Ba at 2.80–3.23 Å
Volume 62.2 Å³ per formula unit, formation energy -2.44 eV per formula unit

Ba3Ge2N4
Space group Pc (No. 7), 36 atoms in the conventional cell
Cell: a = 10.229 Å, b = 10.043 Å, c = 6.722 Å, β = 90.38 °
Ba ×2; neighbours 7 N at 2.83–3.41 Å, 1 Ge at 3.16 Å
Ba ×2; neighbours 5 N at 2.66–3.09 Å
Ba ×2; neighbours 6 N at 2.63–3.21 Å
Ba ×2; neighbours 7 N at 2.71–3.48 Å
Ba ×2; neighbours 6 N at 2.61–3.52 Å, 1 Ge at 3.12 Å
Ba ×2; neighbours 5 N at 2.68–3.53 Å
Ge ×2; neighbours 3 N at 1.94–2.00 Å, 1 Ge at 2.75 Å, 1 Ba at 3.12 Å
Ge ×2; neighbours 3 N at 1.91–2.07 Å, 1 Ge at 2.67 Å
Ge ×2; neighbours 4 N at 1.83–1.96 Å, 1 Ge at 2.75 Å, 1 Ba at 3.16 Å
Ge ×2; neighbours 4 N at 1.83–1.96 Å, 1 Ge at 2.67 Å
N ×2; neighbours 2 Ge at 1.95–2.00 Å, 4 Ba at 2.66–2.86 Å
N ×2; neighbours 1 Ge at 1.83 Å, 5 Ba at 2.70–3.52 Å
N ×2; neighbours 1 Ge at 1.83 Å, 5 Ba at 2.63–3.19 Å
N ×2; neighbours 2 Ge at 1.92–1.98 Å, 4 Ba at 2.68–2.98 Å
N ×2; neighbours 2 Ge at 1.93 Å, 5 Ba at 2.86–3.53 Å
N ×2; neighbours 2 Ge at 1.96–2.07 Å, 4 Ba at 2.68–2.91 Å
N ×2; neighbours 2 Ge at 1.96 Å, 4 Ba at 2.61–3.22 Å
N ×2; neighbours 2 Ge at 1.91 Å, 5 Ba at 2.77–3.48 Å
Volume 172.6 Å³ per formula unit, formation energy -5.35 eV per formula unit

Na2BaGe8O18
Space group P-3c1 (No. 165), 174 atoms in the conventional cell
Cell: a = 11.459 Å, c = 19.122 Å
Ba ×6; neighbours 10 O at 2.68–3.10 Å
Na ×12; neighbours 7 O at 2.46–2.94 Å
Ge ×4; neighbours 6 O at 1.87 Å
Ge ×4; neighbours 6 O at 1.84–1.88 Å
Ge ×2; neighbours 6 O at 1.90 Å
Ge ×12; neighbours 4 O at 1.75–1.78 Å
Ge ×12; neighbours 4 O at 1.73–1.77 Å
Ge ×12; neighbours 4 O at 1.73–1.77 Å
Ge ×2; neighbours 6 O at 1.90 Å
O ×12; neighbours 2 Ge at 1.73–1.87 Å, 1 Na at 2.49 Å
O ×12; neighbours 2 Ge at 1.77 Å, 2 Na at 2.46–2.94 Å
O ×12; neighbours 2 Ge at 1.73–1.84 Å, 1 Ba at 2.68 Å
O ×12; neighbours 2 Ge at 1.75–1.90 Å, 1 Na at 2.49 Å
O ×12; neighbours 2 Ge at 1.77–1.78 Å, 1 Ba at 2.85 Å
O ×12; neighbours 2 Ge at 1.76 Å, 1 Na at 2.64 Å, 1 Ba at 3.10 Å
O ×12; neighbours 2 Ge at 1.75–1.90 Å, 1 Ba at 2.74 Å
O ×12; neighbours 2 Ge at 1.73–1.87 Å, 2 Na at 2.75 Å
O ×12; neighbours 2 Ge at 1.73–1.88 Å, 1 Ba at 3.00 Å
Volume 362.4 Å³ per formula unit, formation energy -62.40 eV per formula unit

BaGeO3
Space group P2_12_12_1 (No. 19), 20 atoms in the conventional cell
Cell: a = 4.589 Å, b = 5.705 Å, c = 12.792 Å
Ba ×4; neighbours 8 O at 2.63–3.25 Å
Ge ×4; neighbours 4 O at 1.71–1.80 Å
O ×4; neighbours 1 Ge at 1.72 Å, 3 Ba at 2.63–2.95 Å
O ×4; neighbours 1 Ge at 1.71 Å, 3 Ba at 2.64–2.96 Å
O ×4; neighbours 2 Ge at 1.79 Å, 2 Ba at 2.91–3.25 Å
Volume 83.7 Å³ per formula unit, formation energy -13.19 eV per formula unit

Ba2GeO4
Space group Pnma (No. 62), 28 atoms in the conventional cell
Cell: a = 12.582 Å, b = 7.759 Å, c = 5.563 Å
Ba ×4; neighbours 6 O at 2.62–2.74 Å
Ba ×4; neighbours 6 O at 2.59–2.75 Å
Ge ×4; neighbours 4 O at 1.75–1.78 Å
O ×4; neighbours 1 Ge at 1.78 Å, 3 Ba at 2.59–2.62 Å
O ×8; neighbours 1 Ge at 1.77 Å, 3 Ba at 2.73–2.75 Å
O ×4; neighbours 1 Ge at 1.75 Å, 3 Ba at 2.67–2.74 Å
Volume 135.8 Å³ per formula unit, formation energy -19.46 eV per formula unit

Ba2GeO4
Space group Pna2_1 (No. 33), 56 atoms in the conventional cell
Cell: a = 15.084 Å, b = 5.977 Å, c = 10.369 Å
Ba ×4; neighbours 10 O at 2.54–3.45 Å
Ba ×4; neighbours 9 O at 2.64–3.59 Å
Ba ×4; neighbours 9 O at 2.63–3.60 Å
Ba ×4; neighbours 10 O at 2.55–3.49 Å
Ge ×4; neighbours 4 O at 1.74–1.77 Å
Ge ×4; neighbours 4 O at 1.74–1.77 Å
O ×4; neighbours 1 Ge at 1.75 Å, 5 Ba at 2.64–3.34 Å
O ×4; neighbours 1 Ge at 1.76 Å, 5 Ba at 2.67–3.45 Å
O ×4; neighbours 1 Ge at 1.77 Å, 5 Ba at 2.75–3.17 Å
O ×4; neighbours 1 Ge at 1.74 Å, 4 Ba at 2.54–3.59 Å
O ×4; neighbours 1 Ge at 1.74 Å, 4 Ba at 2.55–3.60 Å
O ×4; neighbours 1 Ge at 1.77 Å, 5 Ba at 2.76–3.24 Å
O ×4; neighbours 1 Ge at 1.76 Å, 5 Ba at 2.63–3.49 Å
O ×4; neighbours 1 Ge at 1.75 Å, 5 Ba at 2.69–3.35 Å
Volume 116.9 Å³ per formula unit, formation energy -19.99 eV per formula unit